Relaxed crystal structures (computed, ±0.05 eV/atom)

### Cu2InFeSe4
Space group I-42m (No. 121), 16 atoms in the conventional cell
Cell: a = 5.663 Å, c = 11.269 Å
In ×2 at 0.5000 0.5000 0.0000; neighbours 4 Se at 2.58 Å
Fe ×2 at 0.0000 0.0000 0.0000; neighbours 4 Se at 2.40 Å
Cu ×4 at 0.5000 0.0000 0.7500; neighbours 4 Se at 2.41 Å
Se ×8 at 0.2360 0.7640 0.8682; neighbours 1 Fe at 2.40 Å, 2 Cu at 2.41 Å, 1 In at 2.58 Å
Volume 180.7 Å³ per formula unit, formation energy -0.447 eV/atom

### KCuFeS2
Space group I-4m2 (No. 119), 10 atoms in the conventional cell
Cell: a = 3.906 Å, c = 13.031 Å
K ×2 at 0.5000 0.5000 0.5000; neighbours 8 S at 3.35 Å
Fe ×2 at 0.0000 0.5000 0.2500; neighbours 4 S at 2.38 Å
Cu ×2 at 0.5000 0.0000 0.2500; neighbours 4 S at 2.38 Å
S ×4 at 0.5000 0.5000 0.1457; neighbours 2 Fe at 2.38 Å, 2 Cu at 2.38 Å, 4 K at 3.35 Å
Volume 99.4 Å³ per formula unit, formation energy -0.798 eV/atom

### KCuFeSe2
Space group I-4m2 (No. 119), 10 atoms in the conventional cell
Cell: a = 4.034 Å, c = 13.600 Å
K ×2 at 0.5000 0.0000 0.7500; neighbours 8 Se at 3.44 Å
Fe ×2 at 0.0000 0.0000 0.5000; neighbours 4 Se at 2.50 Å
Cu ×2 at 0.5000 0.5000 0.5000; neighbours 4 Se at 2.50 Å
Se ×4 at 0.5000 0.0000 0.3919; neighbours 2 Cu at 2.50 Å, 2 Fe at 2.50 Å, 4 K at 3.44 Å
Volume 110.6 Å³ per formula unit, formation energy -0.720 eV/atom

### LaFeNi3Cu
Space group P-6m2 (No. 187), 6 atoms in the conventional cell
Cell: a = 5.121 Å, c = 3.921 Å
La ×1 at 0.3333 0.6667 0.0000; neighbours 3 Fe at 2.96 Å, 3 Cu at 2.96 Å, 12 Ni at 3.22 Å, 8 La at 3.92–5.12 Å
Fe ×1 at 0.0000 0.0000 0.0000; neighbours 6 Ni at 2.45 Å, 3 La at 2.96 Å, 3 Cu at 2.96 Å
Cu ×1 at 0.6667 0.3333 0.0000; neighbours 6 Ni at 2.46 Å, 3 La at 2.96 Å, 3 Fe at 2.96 Å
Ni ×3 at 0.8342 0.6684 0.5000; neighbours 2 Fe at 2.45 Å, 2 Cu at 2.46 Å, 4 Ni at 2.55–2.57 Å, 4 La at 3.22 Å
Volume 89.1 Å³ per formula unit, formation energy -0.158 eV/atom

### Sr2Cu7La6FeO20
Space group Pm (No. 6), 36 atoms in the conventional cell
Cell: a = 10.704 Å, b = 3.894 Å, c = 10.716 Å, β = 90.02 °
Sr ×1 at 0.9721 0.0000 0.7515; neighbours 10 O at 2.57–2.99 Å
Sr ×1 at 0.5289 0.0000 0.2612; neighbours 10 O at 2.58–2.91 Å
La ×1 at 0.0278 0.0000 0.2469; neighbours 10 O at 2.47–2.95 Å
La ×1 at 0.2405 0.0000 0.9673; neighbours 10 O at 2.49–2.80 Å
La ×1 at 0.7501 0.0000 0.0293; neighbours 10 O at 2.48–2.98 Å
La ×1 at 0.2677 0.0000 0.4667; neighbours 10 O at 2.50–2.90 Å
La ×1 at 0.7419 0.0000 0.5287; neighbours 10 O at 2.46–2.91 Å
La ×1 at 0.4724 0.0000 0.7399; neighbours 10 O at 2.47–2.87 Å
Fe ×1 at 0.9981 0.5000 0.9970; neighbours 6 O at 1.93–2.01 Å
Cu ×1 at 0.9980 0.5000 0.4981; neighbours 4 O at 1.88–1.95 Å
Cu ×1 at 0.5004 0.5000 0.9982; neighbours 4 O at 1.88–1.95 Å
Cu ×1 at 0.7806 0.5000 0.2794; neighbours 5 O at 1.86–2.37 Å
Cu ×1 at 0.7224 0.5000 0.7816; neighbours 5 O at 1.87–2.36 Å
Cu ×1 at 0.2191 0.5000 0.7204; neighbours 5 O at 1.86–2.35 Å
Cu ×1 at 0.2791 0.5000 0.2191; neighbours 5 O at 1.86–2.36 Å
Cu ×1 at 0.5021 0.5000 0.4994; neighbours 6 O at 1.95–2.02 Å
O ×1 at 0.3960 0.5000 0.3470; neighbours 2 Cu at 1.86–1.99 Å, 2 Sr at 2.58 Å, 2 La at 2.71 Å
O ×1 at 0.6305 0.5000 0.1165; neighbours 2 Cu at 1.88–2.37 Å, 2 La at 2.51 Å, 2 Sr at 2.72 Å
O ×1 at 0.0974 0.5000 0.8464; neighbours 1 Cu at 1.88 Å, 1 Fe at 1.93 Å, 2 Sr at 2.57 Å, 2 La at 2.80 Å
O ×1 at 0.3390 0.5000 0.5947; neighbours 2 Cu at 1.86–2.02 Å, 4 La at 2.50–2.87 Å
O ×1 at 0.8702 0.5000 0.6184; neighbours 2 Cu at 1.88–2.36 Å, 2 La at 2.57 Å, 2 Sr at 2.65 Å
O ×1 at 0.8365 0.5000 0.9149; neighbours 1 Cu at 1.88 Å, 1 Fe at 1.94 Å, 2 La at 2.48 Å, 2 Sr at 2.99 Å
O ×1 at 0.9990 0.0000 0.0064; neighbours 2 Fe at 1.95 Å, 3 La at 2.60–2.68 Å, 1 Sr at 2.75 Å
O ×1 at 0.2729 0.0000 0.2186; neighbours 2 Cu at 1.95 Å, 3 La at 2.64–2.72 Å, 1 Sr at 2.78 Å
O ×1 at 0.7863 0.0000 0.2799; neighbours 2 Cu at 1.95 Å, 3 La at 2.61–2.71 Å, 1 Sr at 2.76 Å
O ×1 at 0.5014 0.0000 0.5051; neighbours 2 Cu at 1.95 Å, 3 La at 2.54–2.59 Å, 1 Sr at 2.63 Å
O ×1 at 0.9983 0.0000 0.4919; neighbours 2 Cu at 1.95 Å, 3 La at 2.64–2.90 Å, 1 Sr at 2.80 Å
O ×1 at 0.2256 0.0000 0.7203; neighbours 2 Cu at 1.95 Å, 3 La at 2.65–2.75 Å, 1 Sr at 2.73 Å
O ×1 at 0.4993 0.0000 0.9920; neighbours 2 Cu at 1.95 Å, 3 La at 2.71–2.78 Å, 1 Sr at 2.90 Å
O ×1 at 0.7148 0.0000 0.7842; neighbours 2 Cu at 1.95 Å, 3 La at 2.64–2.75 Å, 1 Sr at 2.78 Å
O ×1 at 0.1238 0.5000 0.3755; neighbours 2 Cu at 1.88–2.36 Å, 4 La at 2.60–2.67 Å
O ×1 at 0.1621 0.5000 0.0888; neighbours 1 Cu at 1.88 Å, 1 Fe at 2.01 Å, 4 La at 2.49–2.95 Å
O ×1 at 0.3736 0.5000 0.8765; neighbours 2 Cu at 1.88–2.35 Å, 4 La at 2.60–2.66 Å
O ×1 at 0.5928 0.5000 0.6646; neighbours 2 Cu at 1.87–2.02 Å, 4 La at 2.47–2.91 Å
O ×1 at 0.6661 0.5000 0.4101; neighbours 2 Cu at 1.86–2.00 Å, 2 La at 2.46 Å, 2 Sr at 2.91 Å
O ×1 at 0.9130 0.5000 0.1634; neighbours 1 Cu at 1.89 Å, 1 Fe at 2.00 Å, 4 La at 2.47–2.98 Å
Volume 446.7 Å³ per formula unit, formation energy -2.380 eV/atom

### Li4Cu3Fe3Nb2O16
Space group P1 (No. 1), 28 atoms in the conventional cell
Cell: a = 5.828 Å, b = 5.839 Å, c = 9.596 Å, α = 91.03 °, β = 90.51 °, γ = 119.56 °
Li ×1 at 0.3450 0.6787 0.0960; neighbours 4 O at 1.91–2.00 Å
Li ×1 at 0.9925 0.9967 0.0111; neighbours 4 O at 1.80–1.98 Å
Li ×1 at 0.0066 0.0003 0.5083; neighbours 4 O at 1.80–1.95 Å
Li ×1 at 0.6662 0.3332 0.5983; neighbours 4 O at 1.97–2.00 Å
Nb ×1 at 0.3400 0.6677 0.5050; neighbours 6 O at 1.85–2.21 Å
Nb ×1 at 0.6880 0.3429 0.0096; neighbours 6 O at 1.90–2.12 Å
Fe ×1 at 0.1753 0.8379 0.7850; neighbours 6 O at 1.84–2.21 Å
Fe ×1 at 0.8272 0.6573 0.2819; neighbours 6 O at 1.93–2.11 Å
Fe ×1 at 0.3455 0.1686 0.2781; neighbours 6 O at 1.92–2.16 Å
Cu ×1 at 0.6559 0.8250 0.7843; neighbours 6 O at 1.96–2.05 Å
Cu ×1 at 0.1657 0.3373 0.7862; neighbours 6 O at 1.96–2.07 Å
Cu ×1 at 0.8334 0.1714 0.2903; neighbours 6 O at 1.89–2.31 Å
O ×1 at 0.6631 0.8035 0.4206; neighbours 1 Nb at 1.85 Å, 1 Li at 1.92 Å, 1 Fe at 2.05 Å, 1 Cu at 2.28 Å
O ×1 at 0.4690 0.5078 0.6641; neighbours 2 Cu at 1.96 Å, 1 Li at 1.98 Å, 1 Nb at 2.12 Å
O ×1 at 0.3244 0.6788 0.8877; neighbours 1 Fe at 1.85 Å, 2 Cu at 1.97 Å, 1 Li at 2.00 Å
O ×1 at 0.0010 0.9861 0.6955; neighbours 1 Li at 1.80 Å, 1 Fe at 1.84 Å, 2 Cu at 1.96 Å
O ×1 at 0.9942 0.9987 0.1992; neighbours 1 Li at 1.80 Å, 1 Cu at 1.89 Å, 2 Fe at 1.92 Å
O ×1 at 0.1652 0.3282 0.4163; neighbours 1 Nb at 1.90 Å, 1 Li at 1.90 Å, 1 Cu at 2.05 Å, 1 Fe at 2.16 Å
O ×1 at 0.4897 0.9656 0.6574; neighbours 1 Li at 1.97 Å, 1 Cu at 1.97 Å, 1 Fe at 2.03 Å, 1 Nb at 2.08 Å
O ×1 at 0.0363 0.5357 0.6666; neighbours 1 Fe at 1.89 Å, 1 Li at 1.98 Å, 1 Cu at 2.03 Å, 1 Nb at 2.21 Å
O ×1 at 0.8342 0.1658 0.9028; neighbours 1 Nb at 1.92 Å, 1 Li at 1.96 Å, 2 Cu at 2.04 Å
O ×1 at 0.1747 0.8326 0.4067; neighbours 1 Nb at 1.92 Å, 1 Li at 1.95 Å, 2 Fe at 2.11–2.13 Å
O ×1 at 0.9754 0.5148 0.1386; neighbours 1 Nb at 1.90 Å, 1 Li at 1.93 Å, 1 Fe at 2.01 Å, 1 Cu at 2.31 Å
O ×1 at 0.5239 0.0429 0.1504; neighbours 1 Li at 1.91 Å, 1 Fe at 1.97 Å, 1 Cu at 2.05 Å, 1 Nb at 2.07 Å
O ×1 at 0.6721 0.3377 0.3902; neighbours 1 Cu at 1.90 Å, 2 Fe at 1.95 Å, 1 Li at 2.00 Å
O ×1 at 0.8084 0.6598 0.9051; neighbours 1 Nb at 1.93 Å, 1 Li at 1.97 Å, 1 Cu at 1.98 Å, 1 Fe at 2.21 Å
O ×1 at 0.5086 0.4791 0.1547; neighbours 1 Li at 1.92 Å, 2 Fe at 2.00 Å, 1 Nb at 2.11 Å
O ×1 at 0.3190 0.1460 0.9022; neighbours 1 Fe at 1.90 Å, 1 Li at 1.98 Å, 1 Cu at 2.07 Å, 1 Nb at 2.12 Å
Volume 283.9 Å³ per formula unit, formation energy -1.803 eV/atom

### Li4Cu3Fe3Nb2O16
Space group P1 (No. 1), 28 atoms in the conventional cell
Cell: a = 5.798 Å, b = 5.868 Å, c = 9.606 Å, α = 88.27 °, β = 89.65 °, γ = 60.84 °
Li ×1 at 0.6602 0.6807 0.0979; neighbours 4 O at 1.94–2.03 Å
Li ×1 at 0.9995 0.0001 0.0088; neighbours 4 O at 1.79–1.97 Å
Li ×1 at 0.0115 0.9760 0.5116; neighbours 4 O at 1.80–2.04 Å
Li ×1 at 0.3288 0.3276 0.5972; neighbours 4 O at 1.90–2.01 Å
Nb ×1 at 0.6686 0.6404 0.5043; neighbours 6 O at 1.90–2.26 Å
Nb ×1 at 0.3360 0.3412 0.0062; neighbours 6 O at 1.85–2.12 Å
Fe ×1 at 0.8304 0.3439 0.7819; neighbours 6 O at 1.95–2.08 Å
Fe ×1 at 0.1710 0.1711 0.2808; neighbours 6 O at 1.92–2.10 Å
Fe ×1 at 0.6626 0.1616 0.2851; neighbours 6 O at 1.93–2.10 Å
Cu ×1 at 0.3366 0.8286 0.7885; neighbours 6 O at 1.83–2.42 Å
Cu ×1 at 0.8252 0.8349 0.7830; neighbours 6 O at 1.95–2.11 Å
Cu ×1 at 0.1723 0.6555 0.2853; neighbours 6 O at 1.94–2.10 Å
O ×1 at 0.3379 0.8295 0.4081; neighbours 1 Nb at 1.91 Å, 1 Li at 1.94 Å, 1 Cu at 2.10 Å, 1 Fe at 2.10 Å
O ×1 at 0.5022 0.9531 0.6645; neighbours 2 Cu at 1.87–2.00 Å, 1 Li at 2.01 Å, 1 Nb at 2.26 Å
O ×1 at 0.6481 0.6742 0.8867; neighbours 2 Cu at 1.83–1.95 Å, 1 Fe at 2.00 Å, 1 Li at 2.03 Å
O ×1 at 0.0178 0.9996 0.6983; neighbours 1 Li at 1.80 Å, 2 Cu at 1.83–1.96 Å, 1 Fe at 1.96 Å
O ×1 at 0.0015 0.9990 0.1949; neighbours 1 Li at 1.79 Å, 2 Fe at 1.92 Å, 1 Cu at 1.94 Å
O ×1 at 0.8344 0.8286 0.4098; neighbours 1 Li at 1.92 Å, 1 Nb at 1.98 Å, 1 Fe at 2.05 Å, 1 Cu at 2.10 Å
O ×1 at 0.5504 0.4716 0.6408; neighbours 1 Li at 1.90 Å, 1 Nb at 1.93 Å, 1 Fe at 1.95 Å, 1 Cu at 2.36 Å
O ×1 at 0.9626 0.5352 0.6587; neighbours 1 Li at 1.96 Å, 1 Cu at 1.98 Å, 1 Fe at 2.00 Å, 1 Nb at 2.11 Å
O ×1 at 0.1730 0.6853 0.9048; neighbours 2 Cu at 1.89–2.11 Å, 1 Li at 1.93 Å, 1 Nb at 1.99 Å
O ×1 at 0.8438 0.3261 0.4043; neighbours 1 Nb at 1.90 Å, 1 Li at 2.04 Å, 2 Fe at 2.05–2.10 Å
O ×1 at 0.0343 0.4945 0.1580; neighbours 1 Cu at 1.96 Å, 1 Li at 1.97 Å, 1 Fe at 2.01 Å, 1 Nb at 2.12 Å
O ×1 at 0.4805 0.4877 0.1591; neighbours 1 Li at 1.95 Å, 1 Cu at 1.99 Å, 1 Fe at 2.04 Å, 1 Nb at 2.10 Å
O ×1 at 0.3378 0.3246 0.3922; neighbours 2 Fe at 1.95 Å, 1 Cu at 1.95 Å, 1 Li at 1.97 Å
O ×1 at 0.1312 0.2196 0.9225; neighbours 1 Nb at 1.85 Å, 1 Li at 1.95 Å, 1 Fe at 2.03 Å, 1 Cu at 2.42 Å
O ×1 at 0.4807 0.0418 0.1535; neighbours 1 Li at 1.94 Å, 2 Fe at 2.00 Å, 1 Nb at 2.05 Å
O ×1 at 0.6610 0.1680 0.9054; neighbours 1 Nb at 1.92 Å, 1 Li at 1.97 Å, 1 Fe at 2.08 Å, 1 Cu at 2.10 Å
Volume 285.3 Å³ per formula unit, formation energy -1.803 eV/atom

### Li4CuFe3O8
Space group R-3m (No. 166), 48 atoms in the conventional cell
Cell: a = 5.836 Å, c = 14.374 Å
Li ×9 at 0.0000 0.5000 0.5000; neighbours 6 O at 2.12 Å
Li ×3 at 0.0000 0.0000 0.5000; neighbours 6 O at 2.13 Å
Fe ×9 at 0.1667 0.3333 0.3333; neighbours 6 O at 2.01 Å
Cu ×3 at 0.6667 0.3333 0.3333; neighbours 6 O at 2.01 Å
O ×6 at 0.3333 0.6667 0.4104; neighbours 3 Fe at 2.02 Å, 3 Li at 2.12 Å
O ×18 at 0.1669 0.8331 0.5900; neighbours 1 Cu at 2.01 Å, 2 Fe at 2.01 Å, 3 Li at 2.12 Å
Volume 141.3 Å³ per formula unit, formation energy -1.765 eV/atom

* * *

Crystal structures of MgCuFe5O8 (±10 kJ/mol)

a) Imm2, 162.4 Å³ per formula unit, energy above the lowest 140.0 kJ/mol; a = 5.847 Å, b = 6.105 Å, c = 9.101 Å
   Mg: 4 O at 1.90–2.02 Å
   Fe: 4 to 6 O at 1.88–2.19 Å, 0 to 1 Fe at 2.54 Å
   Cu: 4 O at 2.03–2.12 Å
   O: 3 to 4 Fe at 1.88–2.19 Å, 0 to 1 Cu at 2.03–2.12 Å, 0 to 1 Mg at 1.90–2.02 Å

b) P-1, 156.0 Å³ per formula unit, energy above the lowest 87.4 kJ/mol; a = 5.820 Å, b = 5.910 Å, c = 5.929 Å, α = 66.1 °, β = 65.2 °, γ = 60.6 °
   Mg: 6 O at 2.05–2.19 Å
   Fe: 5 to 6 O at 1.90–2.44 Å
   Cu: 4 O at 1.90–1.97 Å
   O: 3 to 4 Fe at 1.90–2.44 Å, 0 to 1 Mg at 2.05–2.19 Å, 0 to 1 Cu at 1.90–1.97 Å

c) C2/m, 159.1 Å³ per formula unit, energy above the lowest 0.0 kJ/mol; a = 10.381 Å, b = 5.872 Å, c = 6.778 Å, β = 129.6 °
   Mg: 6 O at 1.94–2.10 Å
   Fe: 5 to 6 O at 1.92–2.21 Å, 0 to 2 Fe at 2.55 Å
   Cu: 2 O at 1.78 Å
   O: 2 to 4 Fe at 1.92–2.21 Å, 0 to 1 Cu at 1.78 Å, 0 to 1 Mg at 1.94–2.10 Å